Mixtures of solids and their lowest-energy products at 0 K (calculated)

VCl5 + 2 FeCl2 -> 2 FeCl3 + VCl3   -28 ± 2 kcal/mol
TcCl4 + PCl3: no products of lower energy found
Tm2Se3 + 2 Sm -> Tm + 2 SmSe + TmSe   -55 ± 6 kcal/mol
7 TiO2 + 14 Be -> 13 BeO + BeTi + Ti6O   -461 ± 16 kcal/mol
Ca3N2 + 2 Nd -> 3 Ca + 2 NdN   -48 ± 14 kcal/mol
CaSe + Ru: no products of lower energy found

---

4 VCl5 + 5 Hf → 4 V + 5 HfCl4   -2618 ± 60 kJ/mol
TiTe2 + WTe2: no products of lower energy found
Hf3N4 + 2 Tb → Hf3N2 + 2 TbN   -272 ± 70 kJ/mol

---

VCl5 + WCl4 → VCl3 + WCl6
Formation energies (kcal/mol): VCl5 -143; WCl4 -112; VCl3 -141; WCl6 -147.
ΔE = 1×(-141) + 1×(-147) − 1×(-143) − 1×(-112) = -33 ± 1.8 kcal/mol

5 CrTe3 + 7 MnTe → Cr5Te8 + 7 MnTe2
Formation energies (kcal/mol): CrTe3 -21.26; MnTe -27.28; Cr5Te8 -105.13; MnTe2 -31.13.
ΔE = 1×(-105.13) + 7×(-31.13) − 5×(-21.26) − 7×(-27.28) ≈ -26 ± 20 kcal/mol

PuO2 + Sn: no products of lower energy found

TlI3 + Y → Tl + YI3
Formation energies (kcal/mol): TlI3 -31; Y 0; Tl 0; YI3 -151.
ΔE = 1×(0) + 1×(-151) − 1×(-31) − 1×(0) = -120 ± 2 kcal/mol

NdCl3 + LiCl: no products of lower energy found

ScF3 + Nb: no products of lower energy found

HgF2 + IrF3: no products of lower energy found

RuF4 + GeF4: no products of lower energy found

---

4 VCl5 + 5 Mo = 5 MoCl2 + 2 VCl2 + 2 VCl3   -302 ± 13 kcal/mol
BaS + Tb2S3 = BaTb2S4   -9 ± 4 kcal/mol
2 PbCl2 + TlCl = TlPb2Cl5   -4 ± 1.3 kcal/mol

---

VCl5 + 5 Na → V + 5 NaCl   -1465 ± 20 kJ/mol
3 P2S5 + 3 Co2S3 → 4 CoS2 + 2 P2S7 + 2 CoPS   -105 ± 80 kJ/mol
TiSe2 + Lu2Se3: no products of lower energy found

---

Median bond lengths in relaxed crystals

| bond | neighbours | average length, median (Å) | average length, middle 80% (Å) | crystals | example |
| --- | --- | --- | --- | --- | --- |
| V(II)–Cl | 6 | 2.48 | 2.46–2.50 | 7 | Al2VCl8 |

---

Mixtures of solids and their lowest-energy products at 0 K

VCl5 + Bi → BiCl3 + VCl2   -254 ± 13 kJ/mol
RhI3 + TmI3: no products of lower energy found

---

Numbers of Cl neighbours of Zn, 96 sites with Cl alone

- 4: share 89%
- 6: share 4%
- 3: share 4%
- 1: share 2%
- other: share 1%